## Relaxed crystal structure (calculated, machine-learned potential, ±0.7 kcal/mol per atom)

### KSrLaMnO6
Space group P1 (No. 1), 40 atoms in the conventional cell
Cell: a = 8.192 Å, b = 8.264 Å, c = 8.475 Å, α = 89.55 °, β = 89.69 °, γ = 88.38 °
K ×1 at 0.5109 0.5046 0.0014; neighbours 11 O at 2.72–3.41 Å
K ×1 at 0.4876 0.0050 0.5258; neighbours 10 O at 2.72–3.37 Å
K ×1 at 0.0061 0.0100 0.4964; neighbours 12 O at 2.68–3.47 Å
K ×1 at 0.9835 0.4901 0.0041; neighbours 12 O at 2.75–3.53 Å
Sr ×1 at 0.0021 0.4799 0.4765; neighbours 11 O at 2.61–3.31 Å
Sr ×1 at 0.5139 0.0063 0.0063; neighbours 11 O at 2.58–3.21 Å
Sr ×1 at 0.9977 0.0057 0.9803; neighbours 11 O at 2.51–3.26 Å
Sr ×1 at 0.5012 0.4978 0.5259; neighbours 10 O at 2.61–3.13 Å
La ×1 at 0.2491 0.7456 0.2480; neighbours 6 O at 2.27–2.45 Å
La ×1 at 0.7592 0.7573 0.7446; neighbours 6 O at 2.25–2.39 Å
La ×1 at 0.2484 0.2552 0.7533; neighbours 6 O at 2.26–2.45 Å
La ×1 at 0.7415 0.2472 0.2524; neighbours 6 O at 2.26–2.43 Å
Mn ×1 at 0.7474 0.2471 0.7654; neighbours 6 O at 1.84–1.99 Å
Mn ×1 at 0.2491 0.2377 0.2298; neighbours 6 O at 1.71–2.07 Å
Mn ×1 at 0.7464 0.7418 0.2663; neighbours 6 O at 1.73–2.10 Å
Mn ×1 at 0.2527 0.7567 0.7723; neighbours 6 O at 1.72–2.10 Å
O ×1 at 0.7386 0.2598 0.9854; neighbours 1 Mn at 1.87 Å, 1 La at 2.26 Å, 2 K at 2.72–2.81 Å, 2 Sr at 2.83–2.94 Å
O ×1 at 0.2572 0.2915 0.0345; neighbours 1 Mn at 1.71 Å, 1 La at 2.41 Å, 2 K at 2.75–2.77 Å, 2 Sr at 3.12–3.26 Å
O ×1 at 0.7730 0.7701 0.0211; neighbours 1 Mn at 2.10 Å, 1 La at 2.35 Å, 2 Sr at 2.74–2.85 Å, 2 K at 2.85–3.12 Å
O ×1 at 0.2364 0.7007 0.9680; neighbours 1 Mn at 1.72 Å, 1 La at 2.41 Å, 2 K at 2.75 Å, 1 Sr at 3.15 Å
O ×1 at 0.9756 0.2270 0.7760; neighbours 1 Mn at 1.87 Å, 1 La at 2.26 Å, 2 Sr at 2.51–3.29 Å, 2 K at 2.92–2.99 Å
O ×1 at 0.0401 0.8006 0.7374; neighbours 1 Mn at 1.79 Å, 1 La at 2.34 Å, 2 K at 2.68–3.45 Å, 1 Sr at 2.69 Å
O ×1 at 0.0299 0.2569 0.2598; neighbours 1 Mn at 1.82 Å, 1 La at 2.37 Å, 2 Sr at 2.62–3.18 Å, 2 K at 2.86–2.91 Å
O ×1 at 0.9653 0.7022 0.2560; neighbours 1 Mn at 1.82 Å, 1 La at 2.36 Å, 1 Sr at 2.62 Å, 2 K at 2.77–3.30 Å
O ×1 at 0.7245 0.0269 0.7717; neighbours 1 Mn at 1.84 Å, 1 La at 2.25 Å, 2 Sr at 2.63–2.86 Å, 2 K at 2.87–3.27 Å
O ×1 at 0.7757 0.9614 0.1921; neighbours 1 Mn at 1.94 Å, 1 La at 2.43 Å, 2 Sr at 2.58–2.68 Å, 1 K at 3.24 Å
O ×1 at 0.2798 0.9781 0.8076; neighbours 1 Mn at 1.88 Å, 1 La at 2.34 Å, 2 Sr at 2.58–2.73 Å, 2 K at 2.94–3.47 Å
O ×1 at 0.2230 0.0142 0.1940; neighbours 1 Mn at 1.89 Å, 1 La at 2.27 Å, 2 Sr at 2.60–2.86 Å, 1 K at 3.11 Å
O ×1 at 0.7591 0.2703 0.5378; neighbours 1 Mn at 1.94 Å, 1 La at 2.43 Å, 2 Sr at 2.72–2.79 Å, 2 K at 2.93–3.17 Å
O ×1 at 0.2465 0.2577 0.4729; neighbours 1 Mn at 2.07 Å, 1 La at 2.38 Å, 2 Sr at 2.68–2.96 Å, 2 K at 2.87–2.89 Å
O ×1 at 0.7333 0.7861 0.4654; neighbours 1 Mn at 1.73 Å, 1 La at 2.39 Å, 2 K at 2.72–2.96 Å, 2 Sr at 3.13–3.31 Å
O ×1 at 0.2604 0.7460 0.5247; neighbours 1 Mn at 2.10 Å, 1 La at 2.35 Å, 2 Sr at 2.81–3.12 Å, 2 K at 2.88–2.98 Å
O ×1 at 0.5217 0.2854 0.7543; neighbours 1 Mn at 1.87 Å, 1 La at 2.26 Å, 2 Sr at 2.61–3.13 Å, 2 K at 2.78–3.05 Å
O ×1 at 0.4710 0.7310 0.7453; neighbours 1 Mn at 1.81 Å, 1 La at 2.38 Å, 2 Sr at 2.69–3.21 Å, 2 K at 2.87–2.93 Å
O ×1 at 0.4622 0.1915 0.2604; neighbours 1 Mn at 1.80 Å, 1 La at 2.35 Å, 1 Sr at 2.68 Å, 2 K at 2.72–3.41 Å
O ×1 at 0.5353 0.7612 0.2105; neighbours 1 Mn at 1.80 Å, 1 La at 2.37 Å, 1 Sr at 2.66 Å, 2 K at 2.79–3.37 Å
O ×1 at 0.7734 0.4751 0.6925; neighbours 1 Mn at 1.99 Å, 1 La at 2.38 Å, 2 Sr at 2.61–2.65 Å, 2 K at 3.17–3.38 Å
O ×1 at 0.7210 0.5194 0.2914; neighbours 1 Mn at 1.87 Å, 1 La at 2.28 Å, 2 Sr at 2.68–2.80 Å, 2 K at 3.01–3.25 Å
O ×1 at 0.2250 0.5432 0.6839; neighbours 1 Mn at 1.94 Å, 1 La at 2.45 Å, 2 Sr at 2.61–2.64 Å, 1 K at 3.38 Å
O ×1 at 0.2752 0.4559 0.3087; neighbours 1 Mn at 1.95 Å, 1 La at 2.45 Å, 2 Sr at 2.65 Å, 2 K at 3.26–3.53 Å
Volume 143.4 Å³ per formula unit, formation energy -513 kcal/mol